## NaCu3 polymorphs (calculated, machine-learned potential, ±3 kJ/mol)

A) Pm-3m, 55.7 Å³ per formula unit, relative energy 5.2 kJ/mol
   Na: 12 Cu at 2.70 Å, 6 Na at 3.82 Å
   Cu: 4 Na at 2.70 Å, 8 Cu at 2.70 Å

B) I4/mmm, 55.8 Å³ per formula unit, relative energy 0.0 kJ/mol
   Na: 12 Cu at 2.68–2.71 Å, 4 Na at 3.79 Å
   Cu: 8 Cu at 2.68–2.71 Å, 4 Na at 2.71 Å
   Cu: 4 Na at 2.68 Å, 8 Cu at 2.71 Å


## Na3CuO3 polymorphs (±7 meV/atom)

A) P4_2/mnm, 92.7 Å³ per formula unit, energy above the lowest 13 meV/atom; a = 9.195 Å, c = 4.384 Å
   Na: 4 to 5 O at 2.22–2.98 Å
   Cu: 4 O at 1.82–1.88 Å
   O: 1 to 2 Cu at 1.82–1.88 Å, 4 to 5 Na at 2.22–2.98 Å
B) Cmce, 88.0 Å³ per formula unit, energy above the lowest 0 meV/atom; a = 10.896 Å, b = 11.907 Å, c = 16.276 Å
   Na: 4 to 6 O at 2.21–2.90 Å
   Cu: 4 O at 1.81–1.86 Å
   O: 1 to 2 Cu at 1.81–1.86 Å, 4 to 6 Na at 2.21–2.90 Å


## NaMg6Cu polymorphs (±1.2 kcal/mol)

1) Amm2, 172.8 Å³ per formula unit, relative energy 0.2 kcal/mol; a = 4.981 Å, b = 6.402 Å, c = 10.837 Å
   Na (0.500, 0.500, 0.838): 10 Mg at 3.12–3.15 Å, 2 Cu at 3.20 Å
   Mg (0.500, 0.247, 0.086): 8 Mg at 3.07–3.24 Å, 2 Cu at 3.14–3.16 Å, 2 Na at 3.14 Å
   Mg (0.000, 0.234, 0.911): 8 Mg at 3.00–3.41 Å, 2 Cu at 3.02 Å, 2 Na at 3.12 Å
   Mg (0.000, 0.500, 0.168): 10 Mg at 3.03–3.26 Å, 2 Cu at 3.09 Å
   Mg (0.000, 0.500, 0.664): 10 Mg at 3.07–3.20 Å, 2 Na at 3.13 Å
   Cu (0.500, 0.500, 0.336): 10 Mg at 3.02–3.16 Å, 2 Na at 3.20 Å
2) Amm2, 174.8 Å³ per formula unit, relative energy 0.0 kcal/mol; a = 4.977 Å, b = 6.288 Å, c = 11.171 Å
   Na (0.000, 0.500, 0.175): 10 Mg at 3.05–3.35 Å, 2 Cu at 3.24 Å
   Mg (0.500, 0.244, 0.074): 1 Cu at 2.82 Å, 8 Mg at 3.07–3.22 Å, 2 Na at 3.17 Å
   Mg (0.500, 0.000, 0.327): 10 Mg at 3.08–3.22 Å, 2 Cu at 3.17 Å
   Mg (0.000, 0.741, 0.413): 2 Cu at 2.97 Å, 8 Mg at 3.03–3.26 Å, 2 Na at 3.05–3.35 Å
   Mg (0.000, 0.000, 0.164): 10 Mg at 3.08–3.22 Å, 2 Na at 3.15 Å
   Cu (0.500, 0.500, 0.362): 8 Mg at 2.82–3.17 Å, 2 Na at 3.24 Å


## Crystal structure (±0.03 eV per atom)

NaCu6O8
Space group Fm-3m (No. 225), 60 atoms in the conventional cell
Cell: a = 9.029 Å
Na ×4 at 0.0000 0.0000 0.5000; neighbours 8 O at 2.26 Å
Cu ×24 at 0.7500 0.7500 0.0000; neighbours 4 O at 1.87 Å
O ×32 at 0.1448 0.1448 0.3552; neighbours 3 Cu at 1.87 Å, 1 Na at 2.26 Å
Volume 184.0 Å³ per formula unit, formation energy -10.50 eV per formula unit
Same arrangement of atoms: CaCu6O8, CdCu6O8


## Crystal structure (±5 kJ/mol per atom)

### NaMg6Cu
Space group Amm2 (No. 38), 16 atoms in the conventional cell
Cell: a = 4.981 Å, b = 6.402 Å, c = 10.837 Å
Na ×2 at 0.5000 0.5000 0.8380; neighbours 10 Mg at 3.12–3.15 Å, 2 Cu at 3.20 Å
Mg ×4 at 0.5000 0.2467 0.0864; neighbours 8 Mg at 3.07–3.24 Å, 2 Cu at 3.14–3.16 Å, 2 Na at 3.14 Å
Mg ×4 at 0.0000 0.2340 0.9109; neighbours 8 Mg at 3.00–3.41 Å, 2 Cu at 3.02 Å, 2 Na at 3.12 Å
Mg ×2 at 0.0000 0.5000 0.1678; neighbours 10 Mg at 3.03–3.26 Å, 2 Cu at 3.09 Å
Mg ×2 at 0.0000 0.5000 0.6636; neighbours 10 Mg at 3.07–3.20 Å, 2 Na at 3.13 Å
Cu ×2 at 0.5000 0.5000 0.3363; neighbours 10 Mg at 3.02–3.16 Å, 2 Na at 3.20 Å
Volume 172.8 Å³ per formula unit, formation energy 80 kJ/mol


## Crystal structures (±1.2 kcal/mol per atom)

### Na4MgCu2O4
Space group Pm (No. 6), 11 atoms in the conventional cell
Cell: a = 5.373 Å, b = 2.886 Å, c = 10.063 Å, β = 94.63 °
Na ×1 at 0.7516 0.0000 0.9640
Na ×1 at 0.3500 0.5000 0.1496
Na ×1 at 0.5345 0.0000 0.3937
Na ×1 at 0.0608 0.5000 0.5001
Mg ×1 at 0.6199 0.0000 0.6818
Cu ×1 at 0.2535 0.0000 0.8529
Cu ×1 at 0.8949 0.5000 0.2419
O ×1 at 0.6573 0.5000 0.5545
O ×1 at 0.1163 0.0000 0.3148
O ×1 at 0.5173 0.5000 0.8158
O ×1 at 0.6726 0.0000 0.1793
Volume 155.5 Å³ per formula unit, formation energy -321 kcal/mol

### Li7CoMn4O12
Space group Pm (No. 6), 24 atoms in the conventional cell
Cell: a = 5.166 Å, b = 2.823 Å, c = 14.377 Å, β = 93.30 °
Li ×1 at 0.5006 0.0000 0.0062
Li ×1 at 0.2963 0.5000 0.1789
Li ×1 at 0.1762 0.0000 0.3240
Li ×1 at 0.0066 0.5000 0.4904
Li ×1 at 0.6680 0.5000 0.8305
Li ×1 at 0.8534 0.0000 0.6591
Li ×1 at 0.6713 0.5000 0.3360
Mn ×1 at 0.9867 0.5000 0.0035
Mn ×1 at 0.5285 0.0000 0.4933
Mn ×1 at 0.3553 0.5000 0.6648
Mn ×1 at 0.1549 0.0000 0.8331
Co ×1 at 0.7859 0.0000 0.1845
O ×1 at 0.8311 0.0000 0.9265
O ×1 at 0.7122 0.5000 0.0784
O ×1 at 0.4963 0.0000 0.2426
O ×1 at 0.3559 0.5000 0.4278
O ×1 at 0.0094 0.5000 0.7560
O ×1 at 0.2152 0.0000 0.5872
O ×1 at 0.1553 0.0000 0.0691
O ×1 at 0.9889 0.5000 0.2474
O ×1 at 0.8021 0.0000 0.4257
O ×1 at 0.6722 0.5000 0.5747
O ×1 at 0.2843 0.5000 0.9149
O ×1 at 0.4933 0.0000 0.7455
Volume 209.3 Å³ per formula unit, formation energy -1136 kcal/mol

### Li4Ti3V3W2O16
Space group Cm (No. 8), 56 atoms in the conventional cell
Cell: a = 10.155 Å, b = 5.867 Å, c = 9.559 Å, β = 90.36 °
Li ×2 at 0.1673 0.5000 0.1012
Li ×2 at 0.4884 0.5000 0.0101
Li ×2 at 0.5166 0.5000 0.5071
Li ×2 at 0.8357 0.5000 0.5990
Ti ×4 at 0.0804 0.7495 0.7857
Ti ×2 at 0.6753 0.5000 0.2821
V ×2 at 0.3159 0.5000 0.7773
V ×4 at 0.9223 0.7344 0.2880
W ×2 at 0.1823 0.5000 0.5157
W ×2 at 0.8357 0.5000 0.0120
O ×4 at 0.0932 0.7484 0.4043
O ×2 at 0.0219 0.5000 0.6553
O ×2 at 0.1529 0.5000 0.8966
O ×2 at 0.4930 0.5000 0.6894
O ×2 at 0.5040 0.5000 0.1952
O ×4 at 0.2306 0.7437 0.6568
O ×2 at 0.6586 0.5000 0.8987
O ×2 at 0.3374 0.5000 0.4131
O ×4 at 0.7589 0.7194 0.1574
O ×2 at 0.8318 0.5000 0.4001
O ×4 at 0.9124 0.7512 0.8999
O ×2 at 0.9870 0.5000 0.1552
Volume 284.7 Å³ per formula unit, formation energy -1660 kcal/mol

### YbB2C2
Space group P4_2/mmc (No. 131), 10 atoms in the conventional cell
Cell: a = 3.774 Å, c = 7.106 Å
Yb ×2 at 0.0000 0.0000 0.7500
B ×4 at 0.2150 0.5000 0.0000
C ×4 at 0.5000 0.1867 0.0000
Volume 50.6 Å³ per formula unit, formation energy -31 kcal/mol